Crystal structures (computed, from a machine-learned potential, ±0.03 eV/atom)

LiBa3Ti3O8
Space group P1 (No. 1), 15 atoms in the conventional cell
Cell: a = 5.764 Å, b = 5.831 Å, c = 7.634 Å, α = 100.47 °, β = 92.52 °, γ = 119.43 °
Ba ×1 at 0.0594 0.1139 0.9455
Ba ×1 at 0.2912 0.5883 0.3777
Ba ×1 at 0.6795 0.3505 0.6895
Li ×1 at 0.8527 0.6581 0.1164
Ti ×1 at 0.9856 0.9589 0.5054
Ti ×1 at 0.3586 0.7086 0.8388
Ti ×1 at 0.5779 0.1822 0.2326
O ×1 at 0.5968 0.6531 0.9555
O ×1 at 0.1914 0.3654 0.6589
O ×1 at 0.5562 0.1129 0.9863
O ×1 at 0.1675 0.8519 0.6568
O ×1 at 0.7500 0.0526 0.3512
O ×1 at 0.0878 0.6088 0.9775
O ×1 at 0.7651 0.5474 0.3332
O ×1 at 0.2471 0.0704 0.3005
Volume 217.1 Å³ per formula unit, formation energy -2.946 eV/atom

---

Li4Ba4Ti19O44
Space group P1 (No. 1), 71 atoms in the conventional cell
Cell: a = 5.799 Å, b = 9.894 Å, c = 13.938 Å, α = 89.88 °, β = 89.57 °, γ = 89.63 °
Ba: neighbours 12 O at 2.67–3.18 Å
Li: neighbours 4 to 6 O at 1.87–2.38 Å
Ti: neighbours 6 O at 1.73–2.22 Å, 0 to 2 Ti at 2.77–2.90 Å
O: neighbours 2 to 3 Ti at 1.73–2.22 Å, 0 to 3 Ba at 2.67–3.18 Å, 0 to 2 Li at 1.87–2.38 Å
Volume 799.7 Å³ per formula unit, formation energy -3.246 eV/atom


Crystal structures (±1.2 kcal/mol per atom)

Li2Ba5U3O15
Space group I4/m (No. 87), 100 atoms in the conventional cell
Cell: a = 13.377 Å, c = 8.559 Å
Ba ×4 at 0.0000 0.5000 0.2500
Ba ×16 at 0.7120 0.6089 0.7642
Li ×8 at 0.0859 0.3075 0.5000
U ×8 at 0.2009 0.5911 0.5000
U ×2 at 0.5000 0.5000 0.0000
U ×2 at 0.5000 0.5000 0.5000
O ×16 at 0.2044 0.5936 0.2625
O ×4 at 0.5000 0.5000 0.7384
O ×8 at 0.2671 0.7270 0.5000
O ×8 at 0.9989 0.8461 0.0000
O ×8 at 0.0668 0.1332 0.5000
O ×8 at 0.8672 0.5427 0.5000
O ×8 at 0.1628 0.4384 0.0000
Volume 382.9 Å³ per formula unit, formation energy -1889 kcal/mol

---

LiBa10W7O30
Space group Cm (No. 8), 96 atoms in the conventional cell
Cell: a = 9.968 Å, b = 5.774 Å, c = 24.130 Å, β = 90.08 °
Ba ×2 at 0.6645 0.0000 0.4583
Ba ×2 at 0.6673 0.0000 0.0330
Ba ×2 at 0.6668 0.0000 0.7576
Ba ×2 at 0.0004 0.0000 0.1535
Ba ×2 at 0.9980 0.0000 0.3487
Ba ×2 at 0.9995 0.0000 0.6479
Ba ×2 at 0.0002 0.0000 0.8559
Ba ×2 at 0.3328 0.0000 0.2518
Ba ×2 at 0.3321 0.0000 0.5509
Ba ×2 at 0.3334 0.0000 0.9422
Li ×2 at 0.3333 0.0000 0.8186
W ×2 at 0.6661 0.0000 0.1999
W ×2 at 0.6668 0.0000 0.8976
W ×2 at 0.3332 0.0000 0.1003
W ×2 at 0.3302 0.0000 0.4011
W ×2 at 0.3333 0.0000 0.7017
W ×2 at 0.6658 0.0000 0.3020
W ×2 at 0.6660 0.0000 0.5978
O ×4 at 0.2500 0.2485 0.6469
O ×4 at 0.7460 0.7630 0.8498
O ×4 at 0.2506 0.7570 0.3465
O ×4 at 0.2519 0.7518 0.1580
O ×4 at 0.4116 0.7651 0.7385
O ×4 at 0.5901 0.7524 0.2500
O ×4 at 0.4133 0.7651 0.0661
O ×4 at 0.4122 0.7667 0.4375
O ×4 at 0.5888 0.7706 0.5563
O ×4 at 0.5901 0.7701 0.9433
O ×2 at 0.4995 0.0000 0.3457
O ×2 at 0.8206 0.0000 0.9434
O ×2 at 0.1762 0.0000 0.0655
O ×2 at 0.1768 0.0000 0.4397
O ×2 at 0.8190 0.0000 0.5561
O ×2 at 0.4985 0.0000 0.1590
O ×2 at 0.4980 0.0000 0.6470
O ×2 at 0.5086 0.0000 0.8497
O ×2 at 0.1761 0.0000 0.7384
O ×2 at 0.8275 0.0000 0.2512
Volume 694.4 Å³ per formula unit, formation energy -3090 kcal/mol

---

Li2Ba5W3O15
Space group P6_3mc (No. 186), 50 atoms in the conventional cell
Cell: a = 5.718 Å, c = 23.708 Å
Ba ×2 at 0.0000 0.0000 0.6514
Ba ×2 at 0.0000 0.0000 0.3500
Ba ×2 at 0.3333 0.6667 0.4563
Ba ×2 at 0.3333 0.6667 0.0531
Ba ×2 at 0.3333 0.6667 0.7437
Li ×2 at 0.3333 0.6667 0.1803
Li ×2 at 0.0000 0.0000 0.5106
W ×2 at 0.6667 0.3333 0.4034
W ×2 at 0.3333 0.6667 0.2975
W ×2 at 0.6667 0.3333 0.0993
O ×6 at 0.1756 0.8244 0.5527
O ×6 at 0.8237 0.6475 0.4432
O ×6 at 0.0002 0.5001 0.8506
O ×6 at 0.9818 0.4909 0.1472
O ×6 at 0.3528 0.1764 0.7578
Volume 335.7 Å³ per formula unit, formation energy -1655 kcal/mol

---

Li3Ba2Y3W8O32
Space group P1 (No. 1), 48 atoms in the conventional cell
Cell: a = 5.194 Å, b = 6.833 Å, c = 18.671 Å, α = 88.45 °, β = 89.61 °, γ = 68.03 °
Ba ×1 at 0.4629 0.0595 0.7572
Ba ×1 at 0.5297 0.9372 0.2441
Li ×1 at 0.2138 0.6287 0.7621
Li ×1 at 0.7994 0.3628 0.2427
Li ×1 at 0.3818 0.2406 0.9506
Y ×1 at 0.3696 0.2895 0.5346
Y ×1 at 0.6339 0.7132 0.0294
Y ×1 at 0.6496 0.7001 0.4699
W ×1 at 0.0351 0.9196 0.9086
W ×1 at 0.0598 0.8698 0.5958
W ×1 at 0.9083 0.1282 0.0909
W ×1 at 0.9586 0.1170 0.4066
W ×1 at 0.7780 0.4631 0.8479
W ×1 at 0.7891 0.4752 0.6574
W ×1 at 0.2324 0.5240 0.1545
W ×1 at 0.2324 0.5151 0.3473
O ×1 at 0.7339 0.9729 0.9656
O ×1 at 0.2889 0.9555 0.5389
O ×1 at 0.2006 0.0344 0.0328
O ×1 at 0.7301 0.0321 0.4629
O ×1 at 0.5087 0.6927 0.8163
O ×1 at 0.7944 0.7302 0.6698
O ×1 at 0.5099 0.2895 0.1811
O ×1 at 0.2178 0.2666 0.3296
O ×1 at 0.8872 0.5372 0.9295
O ×1 at 0.5981 0.5124 0.5714
O ×1 at 0.0653 0.4976 0.0755
O ×1 at 0.4286 0.4737 0.4313
O ×1 at 0.0170 0.4181 0.7707
O ×1 at 0.5686 0.3958 0.7126
O ×1 at 0.9880 0.5868 0.2279
O ×1 at 0.4435 0.5909 0.2871
O ×1 at 0.1548 0.1301 0.8864
O ×1 at 0.7428 0.0892 0.6043
O ×1 at 0.7871 0.9158 0.1095
O ×1 at 0.2771 0.8986 0.3965
O ×1 at 0.3053 0.7053 0.9502
O ×1 at 0.0360 0.6531 0.5428
O ×1 at 0.6572 0.3565 0.0476
O ×1 at 0.9888 0.3334 0.4579
O ×1 at 0.9534 0.8431 0.8247
O ×1 at 0.2335 0.8181 0.6780
O ×1 at 0.0471 0.1752 0.1729
O ×1 at 0.7847 0.1693 0.3240
O ×1 at 0.6062 0.2827 0.8625
O ×1 at 0.1279 0.2855 0.6349
O ×1 at 0.3922 0.7123 0.1376
O ×1 at 0.8909 0.7022 0.3675
Volume 614.3 Å³ per formula unit, formation energy -3017 kcal/mol

---

LiBaZrO3
Space group R3m (No. 160), 18 atoms in the conventional cell
Cell: a = 5.767 Å, c = 8.553 Å
Ba ×3 at 0.3333 0.6667 0.5873
Li ×3 at 0.3333 0.6667 0.9123
Zr ×3 at 0.3333 0.6667 0.1935
O ×9 at 0.0066 0.5033 0.0190
Volume 82.1 Å³ per formula unit, formation energy -375 kcal/mol
Same arrangement of atoms: LiEuTcO3, KMgMoO3

---

LiBaP
Space group P6_3/mmc (No. 194), 6 atoms in the conventional cell
Cell: a = 4.482 Å, c = 8.622 Å
Ba ×2 at 0.0000 0.0000 0.0000
Li ×2 at 0.3333 0.6667 0.2500
P ×2 at 0.3333 0.6667 0.7500
Volume 75.0 Å³ per formula unit, formation energy -76 kcal/mol
Same arrangement of atoms: NdPdP, CaZnSi, LiBaSb, CeCuGe